# Crystal structures (calculated, from a machine-learned potential, ±0.05 eV/atom)

K2CuF4
Space group I4/mmm (No. 139), 14 atoms in the conventional cell
Cell: a = 4.110 Å, c = 12.535 Å
K ×4 at 0.5000 0.5000 0.8585; neighbours 9 F at 2.59–2.91 Å
Cu ×2 at 0.5000 0.5000 0.5000; neighbours 6 F at 1.91–2.06 Å
F ×4 at 0.5000 0.5000 0.6520; neighbours 1 Cu at 1.91 Å, 5 K at 2.59–2.91 Å
F ×4 at 0.5000 0.0000 0.0000; neighbours 2 Cu at 2.06 Å, 4 K at 2.71 Å
Volume 105.9 Å³ per formula unit, formation energy -2.558 eV/atom

RbAuN12
Space group C2/c (No. 15), 56 atoms in the conventional cell
Cell: a = 10.306 Å, b = 10.485 Å, c = 7.903 Å, β = 90.38 °
Rb ×4 at 0.0000 0.9185 0.2500; neighbours 14 N at 2.99–3.75 Å
Au ×4 at 0.0000 0.4892 0.7500; neighbours 4 N at 2.02–2.04 Å
N ×8 at 0.9006 0.1797 0.4180; neighbours 1 N at 1.15 Å, 2 Rb at 2.99–3.21 Å
N ×8 at 0.2203 0.3762 0.6128; neighbours 2 N at 1.14–1.22 Å, 1 Rb at 3.75 Å
N ×8 at 0.8871 0.7195 0.8649; neighbours 2 N at 1.15–1.22 Å
N ×8 at 0.8589 0.3845 0.3074; neighbours 1 N at 1.22 Å, 1 Au at 2.02 Å, 1 Rb at 3.74 Å
N ×8 at 0.6851 0.6014 0.4558; neighbours 1 N at 1.14 Å, 2 Rb at 3.02–3.15 Å
N ×8 at 0.1222 0.6555 0.1863; neighbours 1 N at 1.22 Å, 1 Au at 2.04 Å, 1 Rb at 3.07 Å
Volume 213.5 Å³ per formula unit, formation energy 0.714 eV/atom

NaInSn4
Space group P1 (No. 1), 6 atoms in the conventional cell
Cell: a = 5.299 Å, b = 6.168 Å, c = 6.204 Å, α = 61.01 °, β = 64.87 °, γ = 64.75 °
Na ×1 at 0.5847 0.0806 0.4998; neighbours 11 Sn at 3.14–3.47 Å, 3 In at 3.45 Å
In ×1 at 0.9164 0.9982 0.9181; neighbours 8 Sn at 3.07–3.48 Å, 3 Na at 3.45 Å
Sn ×1 at 0.2514 0.6645 0.5838; neighbours 7 Sn at 3.06–3.47 Å, 1 In at 3.10 Å, 3 Na at 3.43–3.46 Å
Sn ×1 at 0.2495 0.1730 0.0784; neighbours 2 In at 3.07 Å, 6 Sn at 3.08–3.46 Å, 3 Na at 3.46–3.47 Å
Sn ×1 at 0.5810 0.5839 0.0040; neighbours 2 Na at 3.14 Å, 8 Sn at 3.42–3.47 Å, 3 In at 3.42–3.48 Å
Sn ×1 at 0.9170 0.4998 0.4160; neighbours 5 Sn at 3.06–3.44 Å, 2 In at 3.13–3.15 Å, 3 Na at 3.44 Å
Volume 154.2 Å³ per formula unit, formation energy -0.046 eV/atom

K2LiNdBr6
Space group Fm-3m (No. 225), 40 atoms in the conventional cell
Cell: a = 10.932 Å
K ×8 at 0.7500 0.2500 0.2500; neighbours 12 Br at 3.87 Å
Li ×4 at 0.5000 0.0000 0.0000; neighbours 6 Br at 2.65 Å
Nd ×4 at 0.0000 0.5000 0.5000; neighbours 6 Br at 2.82 Å
Br ×24 at 0.2580 0.0000 0.0000; neighbours 1 Li at 2.65 Å, 1 Nd at 2.82 Å, 4 K at 3.87 Å
Volume 326.7 Å³ per formula unit, formation energy -1.981 eV/atom